Relaxed crystal structure (calculated, ±0.7 kcal/mol per atom)

Mg3Cu2Si4O14
Space group C2/c (No. 15), 92 atoms in the conventional cell
Cell: a = 16.884 Å, b = 7.538 Å, c = 9.818 Å, β = 125.02 °
Mg ×8 at 0.1653 0.9020 0.3764; neighbours 5 O at 1.96–2.24 Å
Mg ×4 at 0.0000 0.3943 0.7500; neighbours 4 O at 1.96–1.99 Å
Cu ×4 at 0.0000 0.7800 0.7500; neighbours 4 O at 1.82–1.90 Å
Cu ×4 at 0.0000 0.0000 0.5000; neighbours 6 O at 1.83–2.43 Å
Si ×8 at 0.8173 0.7466 0.8034; neighbours 4 O at 1.59–1.63 Å
Si ×8 at 0.3822 0.1264 0.3951; neighbours 4 O at 1.61–1.64 Å
O ×8 at 0.0723 0.7445 0.1818; neighbours 1 Si at 1.62 Å, 2 Mg at 1.99–2.02 Å, 1 Cu at 2.43 Å
O ×8 at 0.9345 0.0491 0.0929; neighbours 2 Cu at 1.82 Å, 1 Mg at 2.18 Å
O ×8 at 0.0461 0.4069 0.4074; neighbours 1 Si at 1.61 Å, 1 Cu at 1.90 Å, 1 Mg at 1.96 Å
O ×8 at 0.1139 0.0938 0.1858; neighbours 1 Si at 1.63 Å, 1 Cu at 1.87 Å, 1 Mg at 2.12 Å
O ×8 at 0.7855 0.2911 0.8697; neighbours 2 Si at 1.62 Å
O ×8 at 0.1478 0.4455 0.2162; neighbours 2 Si at 1.62–1.64 Å
O ×8 at 0.6966 0.2289 0.5502; neighbours 1 Si at 1.59 Å, 2 Mg at 1.96–2.24 Å
Volume 255.8 Å³ per formula unit, formation energy -1348 kcal/mol